Relaxed crystal structures (computed, ±1.2 kcal/mol per atom)

### Gd3ReO7
Space group Cmcm (No. 63), 44 atoms in the conventional cell
Cell: a = 10.577 Å, b = 7.259 Å, c = 7.453 Å
Gd ×4 at 0.5000 0.0000 0.5000; neighbours 8 O at 2.33–2.65 Å
Gd ×8 at 0.2234 0.2011 0.2500; neighbours 7 O at 2.23–2.49 Å
Re ×4 at 0.5000 0.5000 0.5000; neighbours 6 O at 1.95–1.98 Å
O ×8 at 0.6316 0.9770 0.2500; neighbours 4 Gd at 2.23–2.33 Å
O ×16 at 0.6283 0.6892 0.5392; neighbours 1 Re at 1.95 Å, 3 Gd at 2.36–2.65 Å
O ×4 at 0.5000 0.4080 0.7500; neighbours 2 Re at 1.98 Å, 2 Gd at 2.49 Å
Volume 143.0 Å³ per formula unit, formation energy -800 kcal/mol

### Be3P2
Space group Ia-3 (No. 206), 80 atoms in the conventional cell
Cell: a = 10.165 Å
Be ×48 at 0.6259 0.8806 0.3682; neighbours 4 P at 2.17–2.24 Å
P ×24 at 0.2500 0.9930 0.0000; neighbours 6 Be at 2.17–2.24 Å
P ×8 at 0.7500 0.7500 0.7500; neighbours 6 Be at 2.19 Å
Volume 65.6 Å³ per formula unit, formation energy -39 kcal/mol

### Li2ScIn
Space group Fm-3m (No. 225), 16 atoms in the conventional cell
Cell: a = 6.565 Å
Li ×8 at 0.2500 0.2500 0.2500; neighbours 4 In at 2.84 Å, 4 Sc at 2.84 Å
Sc ×4 at 0.5000 0.5000 0.0000; neighbours 8 Li at 2.84 Å, 6 In at 3.28 Å
In ×4 at 0.5000 0.5000 0.5000; neighbours 8 Li at 2.84 Å, 6 Sc at 3.28 Å
Volume 70.7 Å³ per formula unit, formation energy -27 kcal/mol

* * *

### Pb5Ga3F19
Space group I4cm (No. 108), 108 atoms in the conventional cell
Cell: a = 14.179 Å, c = 7.626 Å
Ga ×4; neighbours 6 F at 1.86–1.94 Å
Ga ×8; neighbours 6 F at 1.84–1.91 Å
Pb ×16; neighbours 6 F at 2.32–2.77 Å
Pb ×4; neighbours 10 F at 2.42–2.83 Å
F ×8; neighbours 3 Pb at 2.32–2.52 Å
F ×8; neighbours 1 Ga at 1.84 Å, 2 Pb at 2.59 Å
F ×8; neighbours 1 Ga at 1.88 Å, 2 Pb at 2.42 Å
F ×16; neighbours 1 Ga at 1.90 Å, 1 Pb at 2.36 Å
F ×16; neighbours 1 Ga at 1.91 Å, 2 Pb at 2.42–2.83 Å
F ×4; neighbours 2 Ga at 1.87–1.94 Å
F ×16; neighbours 1 Ga at 1.86 Å, 2 Pb at 2.62–2.77 Å
Volume 383.3 Å³ per formula unit, formation energy -1637 kcal/mol
Same arrangement of atoms: Pb5Fe3F19

### MnP
Space group F-43m (No. 216), 8 atoms in the conventional cell
Cell: a = 5.502 Å
Mn ×4; neighbours 4 P at 2.38 Å
P ×4; neighbours 4 Mn at 2.38 Å
Volume 41.6 Å³ per formula unit, formation energy -2 kcal/mol
Same arrangement of atoms: CuI, CaSe, ZrN, ZnTe